Relaxed crystal structures (computed, ±1.5 kcal/mol per atom)

Ac3Pm
Space group P6_3/mmc (No. 194), 8 atoms in the conventional cell
Cell: a = 7.808 Å, c = 6.243 Å
Ac ×6 at 0.1692 0.3384 0.2500; neighbours 4 Pm at 3.83–3.90 Å, 8 Ac at 3.84–3.96 Å
Pm ×2 at 0.3333 0.6667 0.7500; neighbours 12 Ac at 3.83–3.90 Å
Volume 164.8 Å³ per formula unit, formation energy 4 kcal/mol

---

Rb3Ac
Space group P6_3/mmc (No. 194), 8 atoms in the conventional cell
Cell: a = 9.217 Å, c = 7.628 Å
Rb ×6 at 0.3395 0.1698 0.7500; neighbours 8 Rb at 4.52–4.69 Å, 4 Ac at 4.61 Å
Ac ×2 at 0.6667 0.3333 0.2500; neighbours 12 Rb at 4.61 Å
Volume 280.7 Å³ per formula unit, formation energy 43 kcal/mol

---

Rb3Ac
Space group I4/mmm (No. 139), 8 atoms in the conventional cell
Cell: a = 6.359 Å, c = 13.727 Å
Rb ×4 at 0.0000 0.5000 0.2500; neighbours 8 Rb at 4.50–4.68 Å, 4 Ac at 4.68 Å
Rb ×2 at 0.5000 0.5000 0.0000; neighbours 4 Ac at 4.50 Å, 8 Rb at 4.68 Å
Ac ×2 at 0.5000 0.5000 0.5000; neighbours 12 Rb at 4.50–4.68 Å
Volume 277.5 Å³ per formula unit, formation energy 43 kcal/mol